## Crystal structures (calculated, ±6 kJ/mol per atom)

### Tm5Re2C7
Space group Cmmm (No. 65), 28 atoms in the conventional cell
Cell: a = 7.904 Å, b = 14.315 Å, c = 3.336 Å
Tm ×2 at 0.5000 0.5000 0.0000; neighbours 6 C at 2.42–2.60 Å, 2 Re at 3.09 Å, 10 Tm at 3.34–3.41 Å
Tm ×8 at 0.7054 0.1296 0.5000; neighbours 7 C at 2.33–2.98 Å, 4 Re at 3.12–3.21 Å, 10 Tm at 3.25–4.66 Å
Re ×4 at 0.5000 0.2845 0.0000; neighbours 4 C at 2.04–2.13 Å, 9 Tm at 3.09–3.21 Å, 2 Re at 3.34 Å
C ×4 at 0.5000 0.3771 0.5000; neighbours 2 Re at 2.13 Å, 4 Tm at 2.33–2.42 Å
C ×2 at 0.5000 0.0000 0.0000; neighbours 2 C at 1.35 Å, 8 Tm at 2.98 Å
C ×4 at 0.6711 0.0000 0.0000; neighbours 1 C at 1.35 Å, 5 Tm at 2.51–2.60 Å
C ×4 at 0.7500 0.2500 0.0000; neighbours 2 Re at 2.04 Å, 4 Tm at 2.42 Å
Volume 188.8 Å³ per formula unit, formation energy -678 kJ/mol

### U5Re3C8
Space group P4/mbm (No. 127), 32 atoms in the conventional cell
Cell: a = 11.332 Å, c = 3.255 Å
U ×2 at 0.0000 0.5000 0.0000; neighbours 6 C at 2.45–2.47 Å, 10 U at 3.26–3.53 Å, 2 Re at 3.26 Å
U ×8 at 0.2725 0.5438 0.5000; neighbours 7 C at 2.44–2.53 Å, 6 Re at 3.09–3.33 Å, 7 U at 3.26–3.71 Å
Re ×4 at 0.2036 0.2964 0.0000; neighbours 5 C at 2.02–2.30 Å, 2 Re at 3.26 Å, 9 U at 3.26–3.33 Å
Re ×2 at 0.5000 0.5000 0.0000; neighbours 4 C at 2.05 Å, 8 U at 3.09 Å, 2 Re at 3.26 Å
C ×8 at 0.3476 0.4021 0.0000; neighbours 2 Re at 2.02–2.05 Å, 4 U at 2.44–2.51 Å
C ×4 at 0.6161 0.1161 0.5000; neighbours 2 Re at 2.15 Å, 4 U at 2.47–2.53 Å
C ×4 at 0.6528 0.8472 0.0000; neighbours 1 Re at 2.30 Å, 5 U at 2.45 Å
Volume 209.0 Å³ per formula unit, formation energy -523 kJ/mol

### U2Re2C3
Space group C2/m (No. 12), 14 atoms in the conventional cell
Cell: a = 11.782 Å, b = 3.148 Å, c = 5.559 Å, β = 112.63 °
U ×4 at 0.3974 0.0000 0.6929; neighbours 5 C at 2.41–2.47 Å, 8 U at 3.15–4.59 Å, 7 Re at 3.18–3.31 Å
Re ×4 at 0.1542 0.0000 0.8359; neighbours 4 C at 2.04–2.14 Å, 4 Re at 2.78–3.15 Å, 7 U at 3.18–3.31 Å
C ×4 at 0.2491 0.0000 0.2507; neighbours 3 Re at 2.10–2.14 Å, 3 U at 2.41–2.44 Å
C ×2 at 0.5000 0.5000 0.5000; neighbours 2 Re at 2.04 Å, 4 U at 2.47 Å
Volume 95.2 Å³ per formula unit, formation energy -198 kJ/mol

### U2Re2C3
Space group C2/m (No. 12), 14 atoms in the conventional cell
Cell: a = 11.418 Å, b = 3.079 Å, c = 5.577 Å, β = 105.50 °
U ×4 at 0.6024 0.0000 0.8304; neighbours 5 C at 2.42–2.45 Å, 10 U at 3.08–4.89 Å, 7 Re at 3.18–3.29 Å
Re ×4 at 0.8454 0.0000 0.6289; neighbours 4 C at 2.08–2.16 Å, 4 Re at 2.74–3.08 Å, 7 U at 3.18–3.29 Å
C ×2 at 0.0000 0.0000 0.5000; neighbours 2 Re at 2.08 Å, 4 U at 2.45 Å
C ×4 at 0.7538 0.5000 0.7593; neighbours 3 Re at 2.10–2.16 Å, 3 U at 2.42 Å
Volume 94.5 Å³ per formula unit, formation energy -141 kJ/mol